Lowest-energy products of mixtures of solids, 0 K (calculated, from a machine-learned potential)

PbS2 + Th ⟶ Pb + ThS2   -138 ± 8 kcal/mol
8 GeS + 4 CdS ⟶ 4 Ge + 3 GeS2 + Cd4GeS6   -11 ± 19 kcal/mol
ZrF4 + 2 Eu ⟶ Zr + 2 EuF2   -118 ± 3 kcal/mol
PmCl3 + Pd: no products of lower energy found


CdF2 + 2 EuF2 = Cd + 2 EuF3   -101 ± 17 kJ/mol
LiF + Bi: no products of lower energy found
BCl3 + Tc: no products of lower energy found
3 ReS2 + 4 Dy = 3 Re + 2 Dy2S3   -1780 ± 40 kJ/mol
3 Tl2S + 2 La = 6 Tl + La2S3   -949 ± 40 kJ/mol
5 Ag2O + 2 Nb = 10 Ag + Nb2O5   -1745 ± 30 kJ/mol


Rh2Se3 + SrSe: no products of lower energy found

RbCl + NbCl5 → RbNbCl6
Formation energies (kcal/mol): RbCl -104; NbCl5 -194; RbNbCl6 -309.
ΔE = 1×(-309) − 1×(-104) − 1×(-194) = -11 ± 1.3 kcal/mol

5 PdF2 + 2 Nb → 5 Pd + 2 NbF5
Formation energies (kcal/mol): PdF2 -86; Nb 0; Pd 0; NbF5 -437.
ΔE = 5×(0) + 2×(-437) − 5×(-86) − 2×(0) = -444 ± 8 kcal/mol

SnTe + Ba → Sn + BaTe
Formation energies (kcal/mol): SnTe -14; Ba 0; Sn 0; BaTe -97.
ΔE = 1×(0) + 1×(-97) − 1×(-14) − 1×(0) = -83 ± 3 kcal/mol

ScI3 + NaI: no products of lower energy found

MgSe + PbSe2 → MgSe2 + PbSe
Formation energies (kcal/mol): MgSe -70; PbSe2 -22; MgSe2 -73; PbSe -23.
ΔE = 1×(-73) + 1×(-23) − 1×(-70) − 1×(-22) = -4 ± 3 kcal/mol

ZnS + 2 Cs → Zn + Cs2S
Formation energies (kcal/mol): ZnS -48; Cs 0; Zn 0; Cs2S -86.
ΔE = 1×(0) + 1×(-86) − 1×(-48) − 2×(0) = -38 ± 3 kcal/mol

3 HgO + 2 Ac → 3 Hg + Ac2O3
Formation energies (kcal/mol): HgO -21.4; Ac 0.0; Hg 0.0; Ac2O3 -421.9.
ΔE = 3×(0.0) + 1×(-421.9) − 3×(-21.4) − 2×(0.0) ≈ -358 ± 4 kcal/mol


2 CeO2 + 2 Li → Ce2O3 + Li2O   -2.12 ± 0.16 eV
Sb2S3 + 3 Mn → 2 Sb + 3 MnS   -5.27 ± 0.3 eV
WSe2 + 4 Li → W + 2 Li2Se   -6.81 ± 0.3 eV
Pm2O3 + Cu: no products of lower energy found
PbS + Ag: no products of lower energy found
CCl3 + Rh → C + RhCl3   -2.06 ± 0.1 eV